Relaxed crystal structures (calculated, ±0.05 eV per atom)

Li15Cu6Zr7O28
Space group P1 (No. 1), 56 atoms in the conventional cell
Cell: a = 5.387 Å, b = 7.994 Å, c = 12.968 Å, α = 88.19 °, β = 80.57 °, γ = 86.06 °
Li ×1 at 0.9263 0.8487 0.2128; neighbours 6 O at 2.02–2.38 Å
Li ×1 at 0.4976 0.0066 0.5069; neighbours 6 O at 2.02–2.47 Å
Li ×1 at 0.8671 0.6656 0.0401; neighbours 5 O at 2.06–2.17 Å
Li ×1 at 0.4466 0.8037 0.3272; neighbours 5 O at 1.99–2.16 Å
Li ×1 at 0.0390 0.1856 0.1703; neighbours 5 O at 1.96–2.15 Å
Li ×1 at 0.2215 0.4292 0.3550; neighbours 5 O at 2.00–2.47 Å
Li ×1 at 0.6356 0.2968 0.0745; neighbours 6 O at 2.04–2.46 Å
Li ×1 at 0.9055 0.9050 0.6037; neighbours 5 O at 2.03–2.16 Å
Li ×1 at 0.7178 0.3741 0.4682; neighbours 5 O at 2.04–2.15 Å
Li ×1 at 0.7943 0.5655 0.6458; neighbours 6 O at 2.03–2.22 Å
Li ×1 at 0.2839 0.5145 0.7558; neighbours 5 O at 2.05–2.14 Å
Li ×1 at 0.0192 0.9986 0.9847; neighbours 5 O at 2.01–2.33 Å
Li ×1 at 0.3604 0.7158 0.9313; neighbours 6 O at 2.04–2.43 Å
Li ×1 at 0.0627 0.1361 0.7765; neighbours 5 O at 2.01–2.16 Å
Li ×1 at 0.5888 0.0947 0.8982; neighbours 5 O at 2.01–2.15 Å
Zr ×1 at 0.4737 0.9314 0.1064; neighbours 6 O at 2.05–2.15 Å
Zr ×1 at 0.7505 0.5014 0.2461; neighbours 6 O at 2.05–2.13 Å
Zr ×1 at 0.3276 0.6431 0.5400; neighbours 6 O at 2.04–2.15 Å
Zr ×1 at 0.8869 0.7874 0.8210; neighbours 6 O at 2.05–2.12 Å
Zr ×1 at 0.0138 0.0645 0.3926; neighbours 6 O at 2.05–2.11 Å
Zr ×1 at 0.1650 0.3486 0.9652; neighbours 6 O at 2.05–2.13 Å
Zr ×1 at 0.6142 0.2175 0.6786; neighbours 6 O at 2.06–2.13 Å
Cu ×1 at 0.2833 0.5725 0.1430; neighbours 6 O at 1.86–2.44 Å
Cu ×1 at 0.8762 0.7072 0.4281; neighbours 6 O at 1.96–2.39 Å
Cu ×1 at 0.4127 0.8596 0.7173; neighbours 6 O at 1.92–2.36 Å
Cu ×1 at 0.5420 0.1435 0.2872; neighbours 6 O at 1.98–2.35 Å
Cu ×1 at 0.1508 0.2805 0.5664; neighbours 6 O at 1.94–2.39 Å
Cu ×1 at 0.7221 0.4353 0.8577; neighbours 6 O at 1.99–2.36 Å
O ×1 at 0.1783 0.7771 0.0806; neighbours 1 Cu at 1.89 Å, 4 Li at 2.07–2.33 Å, 1 Zr at 2.15 Å
O ×1 at 0.6334 0.7258 0.1814; neighbours 3 Li at 2.02–2.10 Å, 2 Zr at 2.06–2.09 Å, 1 Cu at 2.44 Å
O ×1 at 0.7412 0.9126 0.3643; neighbours 2 Cu at 1.96–2.35 Å, 3 Li at 1.99–2.21 Å, 1 Zr at 2.05 Å
O ×1 at 0.0729 0.6195 0.2693; neighbours 2 Cu at 1.87–2.26 Å, 2 Li at 2.05–2.10 Å, 1 Zr at 2.10 Å
O ×1 at 0.1596 0.8438 0.4612; neighbours 1 Cu at 2.05 Å, 2 Zr at 2.11 Å, 3 Li at 2.14–2.47 Å
O ×1 at 0.2988 0.1302 0.0320; neighbours 2 Zr at 2.06–2.08 Å, 4 Li at 2.08–2.46 Å
O ×1 at 0.5750 0.5818 0.3973; neighbours 3 Li at 2.04–2.47 Å, 1 Cu at 2.06 Å, 2 Zr at 2.13 Å
O ×1 at 0.7539 0.0037 0.7516; neighbours 2 Zr at 2.06–2.08 Å, 3 Li at 2.09–2.11 Å, 1 Cu at 2.34 Å
O ×1 at 0.9369 0.4158 0.1049; neighbours 3 Li at 2.04–2.17 Å, 2 Zr at 2.05–2.08 Å, 1 Cu at 2.44 Å
O ×1 at 0.0855 0.7055 0.6761; neighbours 2 Zr at 2.07–2.10 Å, 3 Li at 2.08–2.14 Å, 1 Cu at 2.36 Å
O ×1 at 0.0363 0.5055 0.4941; neighbours 3 Li at 2.00–2.22 Å, 2 Cu at 2.01–2.10 Å, 1 Zr at 2.15 Å
O ×1 at 0.1941 0.9063 0.8475; neighbours 1 Cu at 1.92 Å, 3 Li at 2.01–2.16 Å, 1 Zr at 2.05 Å
O ×1 at 0.5961 0.7865 0.5834; neighbours 2 Cu at 1.94–2.39 Å, 3 Li at 2.03–2.20 Å, 1 Zr at 2.06 Å
O ×1 at 0.4303 0.3938 0.2129; neighbours 2 Cu at 1.87–2.28 Å, 2 Li at 2.01–2.09 Å, 1 Zr at 2.09 Å
O ×1 at 0.7383 0.0732 0.1515; neighbours 3 Li at 1.96–2.19 Å, 1 Cu at 1.98 Å, 1 Zr at 2.05 Å
O ×1 at 0.4846 0.4364 0.6074; neighbours 2 Zr at 2.04–2.08 Å, 3 Li at 2.08–2.15 Å, 1 Cu at 2.39 Å
O ×1 at 0.8457 0.2708 0.3194; neighbours 1 Cu at 2.09 Å, 2 Zr at 2.10–2.12 Å, 2 Li at 2.11–2.15 Å
O ×1 at 0.2559 0.0083 0.2517; neighbours 1 Cu at 2.06 Å, 2 Zr at 2.11–2.13 Å, 3 Li at 2.14–2.38 Å
O ×1 at 0.7000 0.8660 0.9673; neighbours 4 Li at 2.06–2.37 Å, 2 Zr at 2.06–2.09 Å
O ×1 at 0.5844 0.6463 0.7945; neighbours 2 Cu at 2.00–2.18 Å, 3 Li at 2.04–2.16 Å, 1 Zr at 2.12 Å
O ×1 at 0.0140 0.5635 0.8916; neighbours 1 Cu at 2.05 Å, 2 Zr at 2.11 Å, 3 Li at 2.12–2.43 Å
O ×1 at 0.3168 0.1986 0.4234; neighbours 2 Cu at 2.01–2.03 Å, 2 Li at 2.09–2.12 Å, 1 Zr at 2.11 Å
O ×1 at 0.3123 0.0904 0.6459; neighbours 2 Li at 2.01 Å, 2 Cu at 2.03–2.12 Å, 1 Zr at 2.08 Å
O ×1 at 0.4393 0.4951 0.0128; neighbours 2 Cu at 1.86–2.36 Å, 2 Li at 2.06–2.08 Å, 1 Zr at 2.13 Å
O ×1 at 0.9291 0.3391 0.6954; neighbours 2 Cu at 1.94–2.34 Å, 2 Li at 2.03–2.06 Å, 1 Zr at 2.06 Å
O ×1 at 0.8041 0.1345 0.5328; neighbours 2 Zr at 2.05–2.10 Å, 3 Li at 2.08–2.12 Å, 1 Cu at 2.37 Å
O ×1 at 0.4273 0.3046 0.8264; neighbours 2 Li at 2.05–2.10 Å, 1 Cu at 2.06 Å, 2 Zr at 2.12 Å
O ×1 at 0.8709 0.2324 0.9229; neighbours 1 Cu at 1.99 Å, 4 Li at 2.01–2.21 Å, 1 Zr at 2.05 Å
Volume 549.5 Å³ per formula unit, formation energy -138.16 eV per formula unit

K3HS2O8
Space group Cm (No. 8), 28 atoms in the conventional cell
Cell: a = 9.685 Å, b = 5.582 Å, c = 7.724 Å, β = 114.02 °
K ×2 at 0.6993 0.5000 0.6107; neighbours 10 O at 2.80–3.10 Å
K ×2 at 0.8046 0.0000 0.3951; neighbours 10 O at 2.77–3.05 Å
K ×2 at 0.5030 0.5000 0.9927; neighbours 11 O at 2.69–3.53 Å
H ×2 at 0.9736 0.5000 0.9978; neighbours 1 O at 1.03 Å
S ×2 at 0.9261 0.5000 0.2387; neighbours 4 O at 1.44–1.58 Å
S ×2 at 0.5806 0.0000 0.7708; neighbours 4 O at 1.46–1.50 Å
O ×4 at 0.9891 0.2838 0.6932; neighbours 1 S at 1.47 Å, 4 K at 2.76–2.88 Å
O ×2 at 0.7164 0.0000 0.7319; neighbours 1 S at 1.46 Å, 4 K at 2.69–3.05 Å
O ×4 at 0.5155 0.2167 0.3053; neighbours 1 S at 1.45 Å, 4 K at 2.80–2.88 Å
O ×2 at 0.7875 0.5000 0.2667; neighbours 1 S at 1.44 Å, 4 K at 2.71–3.10 Å
O ×2 at 0.8748 0.5000 0.0173; neighbours 1 H at 1.03 Å, 1 S at 1.58 Å, 4 K at 2.90–3.53 Å
O ×2 at 0.6249 0.0000 0.9813; neighbours 1 S at 1.50 Å, 3 K at 2.95–3.05 Å
Volume 190.7 Å³ per formula unit, formation energy -27.37 eV per formula unit

Mg14CdCuO16
Space group Pmmm (No. 47), 32 atoms in the conventional cell
Cell: a = 4.229 Å, b = 8.399 Å, c = 8.532 Å
Mg ×1 at 0.0000 0.5000 0.5000; neighbours 6 O at 2.03–2.11 Å
Mg ×1 at 0.0000 0.0000 0.5000; neighbours 6 O at 2.02–2.11 Å
Mg ×2 at 0.5000 0.2571 0.0000; neighbours 6 O at 2.04–2.16 Å
Mg ×2 at 0.5000 0.2508 0.5000; neighbours 6 O at 2.09–2.14 Å
Mg ×2 at 0.5000 0.5000 0.7484; neighbours 6 O at 2.10–2.15 Å
Mg ×2 at 0.5000 0.0000 0.7445; neighbours 6 O at 2.09–2.18 Å
Mg ×4 at 0.0000 0.2544 0.7460; neighbours 6 O at 2.06–2.17 Å
Cd ×1 at 0.0000 0.0000 0.0000; neighbours 6 O at 2.11–2.26 Å
Cu ×1 at 0.0000 0.5000 0.0000; neighbours 6 O at 1.94–2.24 Å
O ×2 at 0.0000 0.5000 0.7376; neighbours 5 Mg at 2.03–2.12 Å, 1 Cu at 2.24 Å
O ×2 at 0.0000 0.0000 0.7373; neighbours 5 Mg at 2.02–2.14 Å, 1 Cd at 2.24 Å
O ×4 at 0.5000 0.2495 0.7514; neighbours 6 Mg at 2.10–2.14 Å
O ×1 at 0.5000 0.5000 0.0000; neighbours 4 Mg at 2.04–2.15 Å, 2 Cu at 2.11 Å
O ×1 at 0.5000 0.0000 0.0000; neighbours 2 Cd at 2.11 Å, 4 Mg at 2.16–2.18 Å
O ×1 at 0.5000 0.5000 0.5000; neighbours 6 Mg at 2.09–2.12 Å
O ×1 at 0.5000 0.0000 0.5000; neighbours 6 Mg at 2.09–2.11 Å
O ×2 at 0.0000 0.2689 0.0000; neighbours 1 Cu at 1.94 Å, 4 Mg at 2.12–2.17 Å, 1 Cd at 2.26 Å
O ×2 at 0.0000 0.2498 0.5000; neighbours 6 Mg at 2.10–2.11 Å
Volume 303.0 Å³ per formula unit, formation energy -90.63 eV per formula unit

Na2InSnP3O12
Space group Cc (No. 9), 76 atoms in the conventional cell
Cell: a = 15.223 Å, b = 8.764 Å, c = 8.920 Å, β = 124.29 °
Na ×4 at 0.0058 0.6012 0.7533; neighbours 8 O at 2.37–2.64 Å
Na ×4 at 0.7500 0.7440 0.4927; neighbours 6 O at 2.39–2.60 Å
In ×4 at 0.1026 0.2449 0.0575; neighbours 6 O at 2.03–2.14 Å
Sn ×4 at 0.8985 0.7543 0.9432; neighbours 6 O at 1.99–2.07 Å
P ×4 at 0.1452 0.3896 0.7379; neighbours 4 O at 1.51–1.56 Å
P ×4 at 0.9968 0.9512 0.7512; neighbours 4 O at 1.50–1.56 Å
P ×4 at 0.8585 0.3980 0.7654; neighbours 4 O at 1.50–1.55 Å
O ×4 at 0.1228 0.3633 0.8805; neighbours 1 P at 1.51 Å, 1 In at 2.05 Å, 1 Na at 2.56 Å
O ×4 at 0.0553 0.0430 0.9222; neighbours 1 P at 1.50 Å, 1 In at 2.03 Å
O ×4 at 0.9524 0.3477 0.9504; neighbours 1 P at 1.52 Å, 1 In at 2.12 Å, 1 Na at 2.38 Å
O ×4 at 0.8775 0.6363 0.1153; neighbours 1 P at 1.55 Å, 1 Sn at 2.02 Å, 1 Na at 2.64 Å
O ×4 at 0.9360 0.9508 0.0786; neighbours 1 P at 1.54 Å, 1 Sn at 1.99 Å
O ×4 at 0.0490 0.6692 0.0517; neighbours 1 P at 1.56 Å, 1 Sn at 2.06 Å, 1 Na at 2.43 Å
O ×4 at 0.7596 0.6727 0.2346; neighbours 1 P at 1.50 Å, 1 In at 2.09 Å, 1 Na at 2.47 Å
O ×4 at 0.0758 0.1573 0.2522; neighbours 1 P at 1.53 Å, 1 In at 2.14 Å, 2 Na at 2.37–2.41 Å
O ×4 at 0.1591 0.4388 0.2348; neighbours 1 P at 1.52 Å, 1 In at 2.14 Å, 2 Na at 2.46–2.56 Å
O ×4 at 0.2421 0.3034 0.7706; neighbours 1 P at 1.53 Å, 1 Sn at 2.02 Å, 1 Na at 2.60 Å
O ×4 at 0.9108 0.8502 0.7458; neighbours 1 P at 1.56 Å, 1 Sn at 2.05 Å, 2 Na at 2.39–2.60 Å
O ×4 at 0.8521 0.5748 0.7622; neighbours 1 P at 1.55 Å, 1 Sn at 2.07 Å, 2 Na at 2.40–2.49 Å
Volume 245.8 Å³ per formula unit, formation energy -45.85 eV per formula unit